Polymorphs of KBC4NF9 (computed, ±10 kJ/mol)

1) Pnma, 230.1 Å³ per formula unit, relative energy 0.0 kJ/mol; a = 9.602 Å, b = 10.436 Å, c = 9.186 Å
   K: 9 F at 2.69–2.95 Å, 1 N at 2.73 Å
   B: 4 C at 1.58–1.63 Å
   C: 0 to 1 N at 1.16 Å, 1 B at 1.58–1.63 Å, 0 to 3 F at 1.35 Å
   N: 1 C at 1.16 Å, 1 K at 2.73 Å
   F: 1 C at 1.35 Å, 1 K at 2.69–2.95 Å
2) Pnma, 231.9 Å³ per formula unit, relative energy 39.9 kJ/mol; a = 9.710 Å, b = 10.408 Å, c = 9.179 Å
   K: 9 F at 2.69–2.96 Å
   B: 1 N at 1.50 Å, 3 C at 1.63 Å
   C: 0 to 3 F at 1.35 Å, 0 to 1 B at 1.63 Å, 0 to 1 N at 1.17 Å
   N: 1 C at 1.17 Å, 1 B at 1.50 Å
   F: 1 C at 1.35 Å, 1 K at 2.69–2.96 Å

* * *

Polymorphs of KBa3 (±7 meV/atom)

1) Fm-3m, 259.7 Å³ per formula unit, relative energy 13 meV/atom; a = 10.127 Å
   K (0.000, 0.000, 0.000): 14 Ba at 4.39–5.06 Å
   Ba (0.750, 0.250, 0.750): 4 K at 4.39 Å, 10 Ba at 4.39–5.06 Å
   Ba (0.500, 0.000, 0.000): 8 Ba at 4.39 Å, 6 K at 5.06 Å

2) P6_3/mmc, 262.9 Å³ per formula unit, relative energy 0 meV/atom; a = 9.035 Å, c = 7.444 Å
   K (0.333, 0.667, 0.750): 12 Ba at 4.52–4.57 Å
   Ba (0.672, 0.836, 0.250): 8 Ba at 4.44–4.59 Å, 4 K at 4.52–4.57 Å